# Relaxed crystal structures (calculated, ±0.05 eV/atom)

### TcN
Space group Pmm2 (No. 25), 4 atoms in the conventional cell
Cell: a = 2.732 Å, b = 5.410 Å, c = 2.805 Å
Tc ×1 at 0.5000 0.0000 0.4061; neighbours 4 N at 2.00–2.09 Å, 2 Tc at 2.73 Å
Tc ×1 at 0.0000 0.5000 0.2342; neighbours 8 N at 2.02–2.67 Å, 2 Tc at 2.73 Å
N ×2 at 0.5000 0.7243 0.9300; neighbours 6 Tc at 2.00–2.67 Å
Volume 20.7 Å³ per formula unit, formation energy 0.363 eV/atom

---

### Na5Zn2Sc2P3S3O24
Space group P1 (No. 1), 117 atoms in the conventional cell
Cell: a = 8.821 Å, b = 8.832 Å, c = 21.712 Å, α = 89.96 °, β = 89.90 °, γ = 60.17 °
Na: neighbours 6 to 9 O at 2.26–3.05 Å
Sc: neighbours 6 O at 1.97–2.19 Å
Zn: neighbours 5 to 6 O at 1.91–2.28 Å
P: neighbours 4 O at 1.50–1.57 Å
S: neighbours 4 O at 1.44–1.49 Å
O: neighbours 0 to 1 P at 1.50–1.57 Å, 0 to 1 Zn at 1.91–2.28 Å, 0 to 1 S at 1.44–1.49 Å, 0 to 3 Na at 2.26–3.05 Å, 0 to 1 Sc at 1.97–2.19 Å
Volume 489.2 Å³ per formula unit, formation energy -2.422 eV/atom

---

### Mn5SiC
Space group Cmcm (No. 63), 56 atoms in the conventional cell
Cell: a = 10.160 Å, b = 7.965 Å, c = 7.542 Å
Mn ×8 at 0.3759 0.5000 0.0000; neighbours 2 C at 2.01 Å, 11 Mn at 2.35–3.42 Å, 2 Si at 2.38 Å
Mn ×8 at 0.8791 0.8235 0.7500; neighbours 2 C at 2.03 Å, 2 Si at 2.32–2.45 Å, 11 Mn at 2.35–3.42 Å
Mn ×16 at 0.8514 0.6619 0.4389; neighbours 1 C at 2.04 Å, 11 Mn at 2.61–3.02 Å, 3 Si at 2.61–2.71 Å
Mn ×4 at 0.0000 0.1401 0.7500; neighbours 2 C at 2.20 Å, 11 Mn at 2.53–3.25 Å, 2 Si at 2.60 Å
Mn ×4 at 0.0000 0.4514 0.2500; neighbours 11 Mn at 2.51–3.25 Å, 2 Si at 2.53 Å, 2 C at 2.61 Å
Si ×8 at 0.7521 0.4187 0.2500; neighbours 12 Mn at 2.32–2.71 Å
C ×8 at 0.0000 0.1933 0.0359; neighbours 8 Mn at 2.01–2.61 Å
Volume 76.3 Å³ per formula unit, formation energy -0.173 eV/atom